Relaxed crystal structures (calculated, from a machine-learned potential, ±5 kJ/mol per atom)

### NbH8N2O2F5
Space group Pnma (No. 62), 72 atoms in the conventional cell
Cell: a = 9.261 Å, b = 8.880 Å, c = 7.545 Å
Nb ×4 at 0.3649 0.7500 0.5244; neighbours 1 O at 1.75 Å, 5 F at 1.92–2.20 Å
H ×8 at 0.4837 0.0688 0.1707; neighbours 1 N at 1.03 Å
H ×8 at 0.4061 0.0774 0.8790; neighbours 1 N at 1.04 Å
H ×8 at 0.3757 0.5968 0.9701; neighbours 1 N at 1.05 Å
H ×4 at 0.3123 0.2500 0.4381; neighbours 1 O at 0.98 Å
H ×4 at 0.2671 0.2500 0.6368; neighbours 1 O at 0.98 Å
N ×8 at 0.4543 0.5201 0.9273; neighbours 3 H at 1.03–1.05 Å, 1 N at 1.43 Å
O ×4 at 0.4883 0.2500 0.3306; neighbours 1 Nb at 1.75 Å
O ×4 at 0.2718 0.7500 0.0165; neighbours 2 H at 0.98 Å
F ×8 at 0.4266 0.6008 0.3573; neighbours 1 Nb at 1.92 Å
F ×4 at 0.3306 0.2500 0.8592; neighbours 1 Nb at 2.20 Å
F ×8 at 0.2549 0.5958 0.6469; neighbours 1 Nb at 1.94 Å
Volume 155.1 Å³ per formula unit, formation energy -2687 kJ/mol

### Li2V2SiGeO10
Space group Pccm (No. 49), 32 atoms in the conventional cell
Cell: a = 4.521 Å, b = 8.966 Å, c = 8.912 Å
Li ×4 at 0.5000 0.2585 0.2500; neighbours 4 O at 2.01 Å
V ×4 at 0.1109 0.2549 0.0000; neighbours 5 O at 1.59–1.88 Å
Si ×2 at 0.0000 0.5000 0.2500; neighbours 4 O at 1.63 Å
Ge ×2 at 0.0000 0.0000 0.2500; neighbours 4 O at 1.74 Å
O ×4 at 0.7583 0.2513 0.0000; neighbours 1 V at 1.59 Å
O ×8 at 0.2288 0.1158 0.1442; neighbours 1 Ge at 1.74 Å, 1 V at 1.87 Å, 1 Li at 2.01 Å
O ×8 at 0.2125 0.3952 0.1472; neighbours 1 Si at 1.63 Å, 1 V at 1.88 Å, 1 Li at 2.01 Å
Volume 180.6 Å³ per formula unit, formation energy -3728 kJ/mol

Relaxed crystal structures (±0.05 eV per atom)

### MgTbO3
Space group Amm2 (No. 38), 10 atoms in the conventional cell
Cell: a = 3.385 Å, b = 4.102 Å, c = 10.184 Å
Tb ×2 at 0.0000 0.0000 0.6499; neighbours 6 O at 2.15–2.18 Å
Mg ×2 at 0.5000 0.5000 0.4715; neighbours 5 O at 1.95–2.10 Å
O ×2 at 0.5000 0.0000 0.5145; neighbours 2 Mg at 2.10 Å, 2 Tb at 2.18 Å
O ×2 at 0.5000 0.5000 0.2804; neighbours 1 Mg at 1.95 Å, 2 Tb at 2.15 Å
O ×2 at 0.0000 0.5000 0.5834; neighbours 2 Mg at 2.04 Å, 2 Tb at 2.16 Å
Volume 70.7 Å³ per formula unit, formation energy −15.49 eV per formula unit

---

### BaSrMn4O12
Space group P1 (No. 1), 18 atoms in the conventional cell
Cell: a = 5.039 Å, b = 5.140 Å, c = 10.827 Å, α = 96.31 °, β = 95.02 °, γ = 92.32 °
Ba ×1 at 0.4440 0.4126 0.0445; neighbours 9 O at 2.70–3.00 Å
Sr ×1 at 0.0301 0.9908 0.5586; neighbours 8 O at 2.48–2.80 Å
Mn ×1 at 0.9452 0.5685 0.7722; neighbours 4 O at 1.62–1.81 Å
Mn ×1 at 0.0715 0.4748 0.3024; neighbours 4 O at 1.63–1.79 Å
Mn ×1 at 0.4686 0.9145 0.8051; neighbours 4 O at 1.63–1.77 Å
Mn ×1 at 0.4430 0.9985 0.3321; neighbours 4 O at 1.62–1.80 Å
O ×1 at 0.3496 0.1931 0.7750; neighbours 1 Mn at 1.63 Å, 1 Sr at 2.80 Å, 1 Ba at 3.00 Å
O ×1 at 0.3836 0.3223 0.2947; neighbours 2 Mn at 1.79 Å, 1 Ba at 2.84 Å
O ×1 at 0.7897 0.8699 0.7547; neighbours 2 Mn at 1.77–1.79 Å, 1 Sr at 2.65 Å
O ×1 at 0.5941 0.8317 0.2260; neighbours 1 Mn at 1.62 Å, 1 Ba at 2.78 Å
O ×1 at 0.7985 0.3601 0.6621; neighbours 1 Mn at 1.62 Å, 1 Sr at 2.48 Å
O ×1 at 0.9322 0.3696 0.1621; neighbours 1 Mn at 1.64 Å, 2 Ba at 2.70–2.99 Å
O ×1 at 0.2516 0.6763 0.7138; neighbours 2 Mn at 1.76–1.81 Å, 1 Sr at 2.66 Å
O ×1 at 0.1268 0.8219 0.3289; neighbours 2 Mn at 1.78–1.80 Å, 1 Sr at 2.64 Å
O ×1 at 0.9437 0.3608 0.4204; neighbours 1 Mn at 1.63 Å, 1 Sr at 2.57 Å
O ×1 at 0.9313 0.4826 0.9132; neighbours 1 Mn at 1.64 Å, 2 Ba at 2.89–2.97 Å
O ×1 at 0.5434 0.9662 0.4793; neighbours 1 Mn at 1.66 Å, 2 Sr at 2.52–2.80 Å
O ×1 at 0.4530 0.8858 0.9548; neighbours 1 Mn at 1.65 Å, 2 Ba at 2.72–2.78 Å
Volume 277.3 Å³ per formula unit, formation energy −32.25 eV per formula unit

---

### HoTe3
Space group P2_1/m (No. 11), 8 atoms in the conventional cell
Cell: a = 4.288 Å, b = 4.290 Å, c = 12.741 Å, β = 99.56 °
Ho ×2 at 0.6706 0.2500 0.3386; neighbours 9 Te at 3.14–3.26 Å, 4 Ho at 4.29 Å
Te ×2 at 0.0743 0.2500 0.1438; neighbours 4 Te at 3.03 Å, 2 Ho at 3.25 Å
Te ×2 at 0.4257 0.2500 0.8565; neighbours 4 Te at 3.03 Å, 2 Ho at 3.26 Å
Te ×2 at 0.7937 0.2500 0.5887; neighbours 5 Ho at 3.14–3.17 Å
Volume 115.5 Å³ per formula unit, formation energy −4.33 eV per formula unit

---

### SrO10
Space group P-1 (No. 2), 11 atoms in the conventional cell
Cell: a = 4.249 Å, b = 7.125 Å, c = 7.386 Å, α = 61.22 °, β = 76.29 °, γ = 81.96 °
Sr ×1 at 0.0000 0.5000 0.5000; neighbours 12 O at 2.51–3.30 Å
O ×2 at 0.9225 0.0345 0.9315; neighbours 1 O at 1.20 Å, 1 Sr at 3.30 Å
O ×2 at 0.7904 0.7199 0.7653; neighbours 1 O at 1.21 Å, 1 Sr at 2.97 Å
O ×2 at 0.4940 0.2430 0.1840; neighbours 1 O at 1.21 Å
O ×2 at 0.4877 0.7151 0.4073; neighbours 1 O at 1.34 Å, 2 Sr at 2.51 Å
O ×2 at 0.4398 0.3862 0.7113; neighbours 1 O at 1.34 Å, 2 Sr at 2.51 Å
Volume 190.3 Å³ per formula unit, formation energy −5.72 eV per formula unit

---

### LaNiSb
Space group P6_3/mmc (No. 194), 6 atoms in the conventional cell
Cell: a = 4.392 Å, c = 8.390 Å
La ×2 at 0.0000 0.0000 0.5000; neighbours 6 Ni at 3.29 Å, 6 Sb at 3.29 Å, 8 La at 4.20–4.39 Å
Ni ×2 at 0.6667 0.3333 0.7500; neighbours 3 Sb at 2.54 Å, 6 La at 3.29 Å
Sb ×2 at 0.3333 0.6667 0.7500; neighbours 3 Ni at 2.54 Å, 6 La at 3.29 Å
Volume 70.1 Å³ per formula unit, formation energy −3.02 eV per formula unit
Same arrangement of atoms: NdNiSb, SrCuBi, EuAgP, CaZnGe

---

### Y5O4F7
Space group Pc (No. 7), 32 atoms in the conventional cell
Cell: a = 6.636 Å, b = 8.969 Å, c = 7.873 Å, β = 108.88 °
Y ×2 at 0.2424 0.2798 0.3626; neighbours 3 O at 2.15–2.24 Å, 3 F at 2.19–2.41 Å
Y ×2 at 0.8550 0.2834 0.5760; neighbours 5 F at 2.21–2.28 Å, 3 O at 2.26–2.79 Å
Y ×2 at 0.5452 0.6560 0.3458; neighbours 2 O at 2.17–2.26 Å, 5 F at 2.18–2.74 Å
Y ×2 at 0.6195 0.0097 0.2743; neighbours 5 F at 2.22–2.50 Å, 4 O at 2.29–2.54 Å
Y ×2 at 0.1340 0.0682 0.9331; neighbours 4 O at 2.14–2.40 Å, 4 F at 2.28–2.99 Å
O ×2 at 0.4639 0.7985 0.1104; neighbours 4 Y at 2.15–2.79 Å
O ×2 at 0.9748 0.1433 0.3903; neighbours 4 Y at 2.14–2.54 Å
O ×2 at 0.2679 0.0648 0.2270; neighbours 4 Y at 2.19–2.40 Å
O ×2 at 0.8367 0.2078 0.8616; neighbours 4 Y at 2.25–2.39 Å
F ×2 at 0.3291 0.4729 0.2297; neighbours 2 Y at 2.18–2.19 Å
F ×2 at 0.0123 0.5650 0.9353; neighbours 2 Y at 2.22–2.27 Å
F ×2 at 0.5864 0.7430 0.8240; neighbours 3 Y at 2.21–2.41 Å
F ×2 at 0.1841 0.7256 0.2823; neighbours 3 Y at 2.26–2.37 Å
F ×2 at 0.6575 0.4865 0.5826; neighbours 3 Y at 2.25–2.74 Å
F ×2 at 0.7974 0.9670 0.0846; neighbours 5 Y at 2.22–2.99 Å
F ×2 at 0.4937 0.8638 0.4906; neighbours 4 Y at 2.27–2.50 Å
Volume 221.7 Å³ per formula unit, formation energy −65.30 eV per formula unit